# Crystal structures of Fe2CoSi (computed, machine-learned potential, ±0.6 kcal/mol)

a) Fm-3m, 44.1 Å³ per formula unit, relative energy 14.8 kcal/mol; a = 5.608 Å
   Fe (0.250, 0.750, 0.750): 4 Si at 2.43 Å, 4 Co at 2.43 Å, 6 Fe at 2.80 Å
   Co (0.000, 0.000, 0.000): 8 Fe at 2.43 Å, 6 Si at 2.80 Å
   Si (0.000, 0.500, 0.000): 8 Fe at 2.43 Å, 6 Co at 2.80 Å

b) F-43m, 44.0 Å³ per formula unit, relative energy 0.0 kcal/mol; a = 5.604 Å
   Fe (0.000, 0.500, 0.000): 4 Fe at 2.43 Å, 4 Co at 2.43 Å, 6 Si at 2.80 Å
   Fe (0.250, 0.750, 0.750): 4 Fe at 2.43 Å, 4 Si at 2.43 Å, 6 Co at 2.80 Å
   Co (0.750, 0.750, 0.750): 10 Fe at 2.43–2.80 Å, 4 Si at 2.43 Å
   Si (0.000, 0.000, 0.000): 10 Fe at 2.43–2.80 Å, 4 Co at 2.43 Å


# Crystal structures of MgCoFeO4 (±7 meV/atom)

1) P2/m, 71.4 Å³ per formula unit, relative energy 140 meV/atom; a = 5.065 Å, b = 2.912 Å, c = 5.083 Å, β = 107.9 °
   Mg (0.500, 0.500, 0.500): 6 O at 2.07 Å
   Fe (0.500, 0.000, 0.000): 6 O at 1.87–1.91 Å
   Co (0.000, 0.500, 0.000): 6 O at 2.06–2.11 Å
   O (0.708, 0.500, 0.207): 2 Fe at 1.91 Å, 1 Co at 2.06 Å, 1 Mg at 2.07 Å
   O (0.277, 0.000, 0.232): 1 Fe at 1.87 Å, 2 Mg at 2.08 Å, 2 Co at 2.11 Å
2) P2/m, 68.8 Å³ per formula unit, relative energy 0 meV/atom; a = 4.922 Å, b = 2.900 Å, c = 5.035 Å, β = 106.8 °
   Mg (0.500, 0.000, 0.500): 6 O at 2.04–2.10 Å
   Fe (0.000, 0.000, 0.000): 6 O at 1.98–2.05 Å
   Co (0.500, 0.500, 0.000): 6 O at 1.91 Å
   O (0.255, 0.500, 0.233): 1 Co at 1.91 Å, 2 Fe at 2.05 Å, 2 Mg at 2.10 Å
   O (0.715, 0.000, 0.208): 2 Co at 1.92 Å, 1 Fe at 1.98 Å, 1 Mg at 2.04 Å


# Relaxed crystal structures (±0.03 eV per atom)

### Co2Fe3P6TeO24
Space group R3 (No. 146), 108 atoms in the conventional cell
Cell: a = 8.574 Å, c = 20.382 Å
Fe ×3 at 0.3333 0.6667 0.3129
Fe ×3 at 0.3333 0.6667 0.5232
Fe ×3 at 0.3333 0.6667 0.0212
Co ×3 at 0.3333 0.6667 0.6642
Co ×3 at 0.3333 0.6667 0.1672
Te ×3 at 0.3333 0.6667 0.8139
P ×9 at 0.6934 0.9969 0.2504
P ×9 at 0.6619 0.6262 0.0854
O ×9 at 0.5133 0.8656 0.9719
O ×9 at 0.6869 0.1709 0.2596
O ×9 at 0.7769 0.9976 0.1821
O ×9 at 0.5035 0.8361 0.2434
O ×9 at 0.6680 0.5340 0.1472
O ×9 at 0.8394 0.8226 0.0782
O ×9 at 0.5033 0.6599 0.0904
O ×9 at 0.5320 0.6658 0.3572
Volume 432.5 Å³ per formula unit, formation energy -73.95 eV per formula unit
Same arrangement of atoms: Ni2Fe3NbP6O24, Ni3Cr2TiP6O24, Ni2MnTi3P6O24, Co2Ti3NbP6O24

---

### CoFe2Ti3P6O24
Space group R3 (No. 146), 108 atoms in the conventional cell
Cell: a = 8.541 Å, c = 20.450 Å
Ti ×3 at 0.0000 0.0000 0.3544
Ti ×3 at 0.0000 0.0000 0.1425
Ti ×3 at 0.0000 0.0000 0.6458
Fe ×3 at 0.0000 0.0000 0.9978
Fe ×3 at 0.0000 0.0000 0.4981
Co ×3 at 0.0000 0.0000 0.8585
P ×9 at 0.6282 0.6657 0.4185
P ×9 at 0.6703 0.0415 0.5830
O ×9 at 0.8138 0.8100 0.6906
O ×9 at 0.6448 0.4947 0.4087
O ×9 at 0.5396 0.6683 0.4802
O ×9 at 0.8237 0.8289 0.4197
O ×9 at 0.6659 0.1432 0.5215
O ×9 at 0.5016 0.8625 0.5949
O ×9 at 0.8377 0.0194 0.5754
O ×9 at 0.8009 0.9708 0.3083
Volume 430.6 Å³ per formula unit, formation energy -92.26 eV per formula unit
Same arrangement of atoms: NiFe2Ti3P6O24, CoNi2Ti3P6O24, Ni2CrV3P6O24, Mn2CrV3P6O24

---

### Co2FeTi3P6O24
Space group R3 (No. 146), 108 atoms in the conventional cell
Cell: a = 8.536 Å, c = 20.393 Å
Ti ×3 at 0.0000 0.0000 0.3542
Ti ×3 at 0.0000 0.0000 0.1425
Ti ×3 at 0.0000 0.0000 0.6463
Fe ×3 at 0.0000 0.0000 0.8579
Co ×3 at 0.0000 0.0000 0.9973
Co ×3 at 0.0000 0.0000 0.4985
P ×9 at 0.6302 0.6655 0.4185
P ×9 at 0.6713 0.0413 0.5829
O ×9 at 0.8138 0.8089 0.6910
O ×9 at 0.6470 0.4950 0.4080
O ×9 at 0.5401 0.6653 0.4806
O ×9 at 0.8247 0.8300 0.4205
O ×9 at 0.6668 0.1431 0.5213
O ×9 at 0.5025 0.8617 0.5946
O ×9 at 0.8388 0.0192 0.5753
O ×9 at 0.8004 0.9709 0.3085
Volume 428.9 Å³ per formula unit, formation energy -91.77 eV per formula unit
Same arrangement of atoms: Li2NiTi3P6O24, Cu2Ti3SnP6O24, Mn2FeTi3P6O24, Co2CrV3P6O24

---

### CoFe3V2P6O24
Space group P1 (No. 1), 36 atoms in the conventional cell
Cell: a = 8.235 Å, b = 8.262 Å, c = 8.311 Å, α = 61.83 °, β = 61.95 °, γ = 62.17 °
V ×1 at 0.0011 0.0011 0.0007
V ×1 at 0.4998 0.4998 0.4998
Fe ×1 at 0.6451 0.6459 0.6479
Fe ×1 at 0.8553 0.8546 0.8527
Fe ×1 at 0.3549 0.3540 0.3520
Co ×1 at 0.1456 0.1460 0.1484
P ×1 at 0.2495 0.5482 0.9524
P ×1 at 0.9507 0.2497 0.5463
P ×1 at 0.5475 0.9523 0.2497
P ×1 at 0.4517 0.0481 0.7504
P ×1 at 0.0498 0.7507 0.4527
P ×1 at 0.7507 0.4507 0.0483
O ×1 at 0.1057 0.3275 0.5001
O ×1 at 0.5030 0.1062 0.3259
O ×1 at 0.3250 0.5048 0.1065
O ×1 at 0.0951 0.7524 0.9392
O ×1 at 0.1742 0.3921 0.9952
O ×1 at 0.4037 0.5632 0.7494
O ×1 at 0.9383 0.0957 0.7491
O ×1 at 0.7454 0.4043 0.5615
O ×1 at 0.6072 0.0053 0.8247
O ×1 at 0.5611 0.7483 0.4041
O ×1 at 0.2475 0.0610 0.9056
O ×1 at 0.0088 0.8226 0.6082
O ×1 at 0.9906 0.1759 0.3921
O ×1 at 0.7521 0.9408 0.0950
O ×1 at 0.4378 0.2518 0.5954
O ×1 at 0.3925 0.9946 0.1740
O ×1 at 0.2546 0.5955 0.4377
O ×1 at 0.0637 0.9056 0.2505
O ×1 at 0.5958 0.4359 0.2508
O ×1 at 0.8246 0.6075 0.0049
O ×1 at 0.9059 0.2470 0.0631
O ×1 at 0.6777 0.4927 0.8926
O ×1 at 0.4946 0.8929 0.6762
O ×1 at 0.8934 0.6753 0.4970
Volume 417.6 Å³ per formula unit, formation energy -81.23 eV per formula unit


# Crystal structures of Li3Co3FeO8 (±7 meV/atom)

a) C2/m, 130.9 Å³ per formula unit, energy above the lowest 8 meV/atom; a = 9.750 Å, b = 5.672 Å, c = 5.702 Å, β = 123.9 °
   Li (0.750, 0.250, 0.500): 6 O at 2.10–2.14 Å
   Li (0.000, 0.500, 0.500): 6 O at 2.05–2.07 Å
   Fe (0.500, 0.500, 0.000): 6 O at 1.99 Å
   Co (0.750, 0.250, 0.000): 6 O at 1.92 Å
   Co (0.000, 0.500, 0.000): 6 O at 1.87–1.89 Å
   O (0.746, 0.500, 0.225): 2 Co at 1.93 Å, 1 Fe at 1.99 Å, 3 Li at 2.07–2.10 Å
   O (0.766, 0.500, 0.790): 3 Co at 1.89–1.92 Å, 2 Li at 2.12 Å
   O (0.986, 0.265, 0.216): 2 Co at 1.87–1.92 Å, 1 Fe at 1.99 Å, 2 Li at 2.05–2.14 Å

b) R-3m, 127.3 Å³ per formula unit, energy above the lowest 0 meV/atom; a = 5.583 Å, c = 14.143 Å
   Li (0.000, 0.500, 0.500): 6 O at 2.09 Å
   Fe (0.333, 0.667, 0.667): 6 O at 1.87 Å
   Co (0.167, 0.333, 0.333): 6 O at 1.91 Å
   O (0.170, 0.830, 0.595): 1 Fe at 1.87 Å, 2 Co at 1.91 Å, 2 Li at 2.09 Å
   O (0.667, 0.333, 0.594): 3 Co at 1.91 Å, 3 Li at 2.09 Å